## Relaxed crystal structures (computed, ±0.07 eV/atom)

### NiFeN
Space group P4/mmm (No. 123), 3 atoms in the conventional cell
Cell: a = 2.810 Å, c = 3.713 Å
Fe ×1 at 0.5000 0.5000 0.0000; neighbours 4 N at 1.99 Å
Ni ×1 at 0.0000 0.0000 0.5000; neighbours 2 N at 1.86 Å
N ×1 at 0.0000 0.0000 0.0000; neighbours 2 Ni at 1.86 Å, 4 Fe at 1.99 Å
Volume 29.3 Å³ per formula unit, formation energy 0.006 eV/atom
Same arrangement of atoms: LiPdH, LiMnO

### BaSrTi2O6
Space group P4/mmm (No. 123), 10 atoms in the conventional cell
Cell: a = 3.931 Å, c = 7.858 Å
Ba ×1 at 0.0000 0.0000 0.0000; neighbours 12 O at 2.78–2.82 Å
Sr ×1 at 0.0000 0.0000 0.5000; neighbours 12 O at 2.74–2.78 Å
Ti ×2 at 0.5000 0.5000 0.7453; neighbours 6 O at 1.93–2.00 Å
O ×1 at 0.5000 0.5000 0.0000; neighbours 2 Ti at 2.00 Å, 4 Ba at 2.78 Å
O ×1 at 0.5000 0.5000 0.5000; neighbours 2 Ti at 1.93 Å, 4 Sr at 2.78 Å
O ×4 at 0.5000 0.0000 0.7423; neighbours 2 Ti at 1.97 Å, 2 Sr at 2.74 Å, 2 Ba at 2.82 Å
Volume 121.4 Å³ per formula unit, formation energy -3.455 eV/atom
Same arrangement of atoms: BaCe2EuO6, SrCo2EuO6, KNaMg2F6, BaLaMn2O6

### CoVO3
Space group R-3 (No. 148), 30 atoms in the conventional cell
Cell: a = 4.860 Å, c = 13.336 Å
V ×6 at 0.0000 0.0000 0.3506; neighbours 6 O at 1.93–2.04 Å, 1 Co at 2.58 Å, 3 V at 2.84 Å
Co ×6 at 0.3333 0.6667 0.5097; neighbours 6 O at 1.91–1.93 Å, 1 V at 2.58 Å
O ×18 at 0.9793 0.3400 0.5808; neighbours 2 Co at 1.91–1.93 Å, 2 V at 1.93–2.04 Å
Volume 45.5 Å³ per formula unit, formation energy -1.929 eV/atom

### LiZnPO4
Space group R3 (No. 146), 126 atoms in the conventional cell
Cell: a = 13.605 Å, c = 9.071 Å
Li ×9 at 0.4610 0.3205 0.7504; neighbours 4 O at 1.90–1.93 Å
Li ×9 at 0.9789 0.1920 0.9144; neighbours 4 O at 1.91–1.98 Å
Zn ×9 at 0.8753 0.3481 0.5807; neighbours 4 O at 1.94 Å
Zn ×9 at 0.4539 0.3143 0.0829; neighbours 4 O at 1.93–1.97 Å
P ×9 at 0.5313 0.8772 0.7506; neighbours 4 O at 1.53 Å
P ×9 at 0.6538 0.5304 0.9154; neighbours 4 O at 1.53 Å
O ×9 at 0.4523 0.2267 0.9146; neighbours 1 P at 1.54 Å, 1 Li at 1.93 Å, 1 Zn at 1.93 Å
O ×9 at 0.8730 0.4075 0.7751; neighbours 1 P at 1.54 Å, 1 Li at 1.90 Å, 1 Zn at 1.95 Å
O ×9 at 0.1270 0.5900 0.6128; neighbours 1 P at 1.54 Å, 1 Zn at 1.97 Å, 1 Li at 1.98 Å
O ×9 at 0.8908 0.1097 0.0814; neighbours 1 P at 1.54 Å, 1 Li at 1.91 Å, 1 Zn at 1.94 Å
O ×9 at 0.8732 0.4104 0.0531; neighbours 1 P at 1.54 Å, 1 Li at 1.94 Å, 1 Zn at 1.96 Å
O ×9 at 0.4634 0.2621 0.5575; neighbours 1 P at 1.53 Å, 1 Li at 1.93 Å, 1 Zn at 1.95 Å
O ×9 at 0.3398 0.3531 0.7499; neighbours 1 P at 1.53 Å, 1 Li at 1.91 Å, 1 Zn at 1.95 Å
O ×9 at 0.9834 0.3353 0.9176; neighbours 1 P at 1.53 Å, 1 Li at 1.92 Å, 1 Zn at 1.94 Å
Volume 80.8 Å³ per formula unit, formation energy -2.490 eV/atom
Same arrangement of atoms: LiZnVO4, LiCuPO4, LiFeSiO4, LiNiPO4

### MgOsN
Space group P2_1/m (No. 11), 12 atoms in the conventional cell
Cell: a = 7.357 Å, b = 2.838 Å, c = 7.503 Å, β = 91.57 °
Mg ×2 at 0.5029 0.2500 0.2972; neighbours 5 N at 2.08–2.60 Å
Mg ×2 at 0.1795 0.7500 0.4432; neighbours 3 N at 2.06–2.12 Å
Os ×2 at 0.1298 0.2500 0.7617; neighbours 1 N at 1.94 Å, 3 Os at 2.49–2.70 Å
Os ×2 at 0.1419 0.2500 0.0944; neighbours 2 N at 2.03 Å, 3 Os at 2.49–2.70 Å
N ×2 at 0.6780 0.7500 0.4101; neighbours 1 Os at 1.94 Å, 5 Mg at 2.06–2.60 Å
N ×2 at 0.3123 0.7500 0.1959; neighbours 2 Os at 2.03 Å, 3 Mg at 2.12 Å
Volume 39.2 Å³ per formula unit, formation energy 0.051 eV/atom

### TiCuSi
Space group Pnma (No. 62), 12 atoms in the conventional cell
Cell: a = 6.178 Å, b = 3.728 Å, c = 7.122 Å
Ti ×4 at 0.9802 0.7500 0.8178; neighbours 5 Si at 2.61–2.69 Å, 6 Cu at 2.80–2.88 Å, 6 Ti at 3.20–3.73 Å
Cu ×4 at 0.1529 0.2500 0.5665; neighbours 4 Si at 2.34–2.41 Å, 6 Ti at 2.80–2.88 Å, 2 Cu at 2.82 Å
Si ×4 at 0.7668 0.2500 0.6184; neighbours 4 Cu at 2.34–2.41 Å, 5 Ti at 2.61–2.69 Å
Volume 41.0 Å³ per formula unit, formation energy -0.529 eV/atom

### Na2FeCPO7
Space group P2_1/c (No. 14), 48 atoms in the conventional cell
Cell: a = 5.199 Å, b = 6.430 Å, c = 17.582 Å, β = 92.24 °
Na ×4 at 0.7054 0.2067 0.7936; neighbours 7 O at 2.30–2.98 Å
Na ×4 at 0.2401 0.4635 0.8851; neighbours 7 O at 2.24–2.93 Å
Fe ×4 at 0.7191 0.7525 0.9214; neighbours 6 O at 1.94–2.08 Å
P ×4 at 0.7742 0.2538 0.9635; neighbours 4 O at 1.52–1.54 Å
C ×4 at 0.8074 0.7465 0.7841; neighbours 3 O at 1.25–1.31 Å
O ×4 at 0.1488 0.2550 0.7854; neighbours 1 C at 1.25 Å, 3 Na at 2.24–2.91 Å
O ×4 at 0.5745 0.7580 0.8092; neighbours 1 C at 1.31 Å, 1 Fe at 2.08 Å, 3 Na at 2.30–2.98 Å
O ×4 at 0.9864 0.7315 0.8370; neighbours 1 C at 1.29 Å, 1 Fe at 2.08 Å, 2 Na at 2.31–2.86 Å
O ×4 at 0.7244 0.0548 0.9181; neighbours 1 P at 1.52 Å, 1 Fe at 1.95 Å, 1 Na at 2.40 Å
O ×4 at 0.7030 0.4314 0.9075; neighbours 1 P at 1.54 Å, 1 Fe at 2.08 Å, 3 Na at 2.43–2.84 Å
O ×4 at 0.3837 0.7320 0.9655; neighbours 1 P at 1.52 Å, 1 Fe at 1.94 Å, 1 Na at 2.34 Å
O ×4 at 0.0614 0.2743 0.9872; neighbours 1 P at 1.54 Å, 1 Fe at 1.94 Å, 1 Na at 2.39 Å
Volume 146.8 Å³ per formula unit, formation energy -2.124 eV/atom

### PaRu2Al
Space group Fm-3m (No. 225), 16 atoms in the conventional cell
Cell: a = 6.484 Å
Pa ×4 at 0.0000 0.0000 0.0000; neighbours 8 Ru at 2.81 Å, 6 Al at 3.24 Å, 12 Pa at 4.58 Å
Al ×4 at 0.5000 0.5000 0.5000; neighbours 8 Ru at 2.81 Å, 6 Pa at 3.24 Å
Ru ×8 at 0.2500 0.7500 0.7500; neighbours 4 Pa at 2.81 Å, 4 Al at 2.81 Å, 6 Ru at 3.24 Å
Volume 68.2 Å³ per formula unit, formation energy -0.588 eV/atom
Same arrangement of atoms: YbRh2Zn, LaAg2Tl, TbDyIr2, PmHoIr2